Crystal structures of Hg2MoO4 (computed, machine-learned potential, ±5 kJ/mol)

a) P2_1/c, 122.1 Å³ per formula unit, energy above the lowest 16.3 kJ/mol
   Hg: 3 O at 2.17–2.69 Å, 1 Hg at 2.53 Å
   Hg: 3 O at 2.14–2.64 Å, 1 Hg at 2.53 Å
   Mo: 4 O at 1.74–1.81 Å
   O: 1 Mo at 1.81 Å, 2 Hg at 2.14–2.69 Å
   O: 1 Mo at 1.74 Å, 2 Hg at 2.64 Å
   O: 1 Mo at 1.75 Å, 1 Hg at 2.45 Å
   O: 1 Mo at 1.79 Å, 1 Hg at 2.17 Å
b) C2/c, 111.5 Å³ per formula unit, energy above the lowest 0.0 kJ/mol
   Hg: 3 O at 2.13–2.59 Å, 1 Hg at 2.54 Å
   Mo: 6 O at 1.74–2.25 Å
   O: 1 Mo at 1.74 Å, 2 Hg at 2.54–2.59 Å
   O: 2 Mo at 1.90–2.25 Å, 1 Hg at 2.13 Å